Relaxed crystal structures (calculated, machine-learned potential, ±0.7 kcal/mol per atom)

CaAl2Si2O8
Space group P-1 (No. 2), 26 atoms in the conventional cell
Cell: a = 7.059 Å, b = 7.575 Å, c = 7.676 Å, α = 113.86 °, β = 108.10 °, γ = 99.14 °
Ca ×2 at 0.8966 0.2466 0.1747; neighbours 6 O at 2.30–2.85 Å
Al ×2 at 0.6859 0.9195 0.6949; neighbours 4 O at 1.70–1.77 Å
Al ×2 at 0.7896 0.6547 0.3303; neighbours 4 O at 1.72–1.78 Å
Si ×2 at 0.6288 0.7005 0.9396; neighbours 4 O at 1.59–1.64 Å
Si ×2 at 0.7656 0.3216 0.6984; neighbours 4 O at 1.58–1.63 Å
O ×2 at 0.0232 0.6032 0.3303; neighbours 1 Si at 1.62 Å, 1 Al at 1.75 Å, 1 Ca at 2.34 Å
O ×2 at 0.6242 0.3958 0.1998; neighbours 1 Si at 1.62 Å, 1 Al at 1.78 Å, 1 Ca at 2.40 Å
O ×2 at 0.4266 0.8121 0.5242; neighbours 1 Si at 1.58 Å, 1 Al at 1.70 Å
O ×2 at 0.6896 0.7633 0.1797; neighbours 1 Si at 1.59 Å, 1 Al at 1.72 Å
O ×2 at 0.7433 0.5388 0.8407; neighbours 2 Si at 1.63 Å, 1 Ca at 2.85 Å
O ×2 at 0.7939 0.1886 0.8201; neighbours 1 Si at 1.62 Å, 1 Al at 1.77 Å, 1 Ca at 2.41 Å
O ×2 at 0.7229 0.9032 0.9267; neighbours 1 Si at 1.63 Å, 1 Al at 1.77 Å, 1 Ca at 2.33 Å
O ×2 at 0.8401 0.7922 0.5914; neighbours 2 Al at 1.73 Å, 1 Ca at 2.30 Å
Volume 168.6 Å³ per formula unit, formation energy -1015 kcal/mol

---

Ca2Al2Si3O12
Space group Pma2 (No. 28), 38 atoms in the conventional cell
Cell: a = 18.578 Å, b = 5.410 Å, c = 4.606 Å
Ca ×4 at 0.6453 0.7369 0.0133; neighbours 7 O at 2.33–2.74 Å
Al ×2 at 0.5000 0.5000 0.2093; neighbours 4 O at 1.73 Å
Al ×2 at 0.7500 0.2342 0.0150; neighbours 6 O at 1.89–1.92 Å
Si ×2 at 0.5000 0.0000 0.8112; neighbours 4 O at 1.60–1.62 Å
Si ×4 at 0.6317 0.2478 0.5074; neighbours 4 O at 1.60–1.67 Å
O ×4 at 0.5179 0.7594 0.0003; neighbours 1 Si at 1.60 Å, 1 Al at 1.73 Å, 1 Ca at 2.37 Å
O ×4 at 0.5739 0.0349 0.6281; neighbours 2 Si at 1.62–1.67 Å, 1 Ca at 2.74 Å
O ×4 at 0.5831 0.4739 0.3764; neighbours 1 Si at 1.64 Å, 1 Al at 1.73 Å, 1 Ca at 2.48 Å
O ×4 at 0.6766 0.1067 0.2611; neighbours 1 Si at 1.60 Å, 1 Al at 1.90 Å, 1 Ca at 2.38 Å
O ×4 at 0.6766 0.3617 0.7718; neighbours 1 Si at 1.60 Å, 1 Al at 1.89 Å, 1 Ca at 2.39 Å
O ×2 at 0.7500 0.5535 0.1948; neighbours 1 Al at 1.92 Å, 2 Ca at 2.34 Å
O ×2 at 0.7500 0.9167 0.8325; neighbours 1 Al at 1.91 Å, 2 Ca at 2.33 Å
Volume 231.5 Å³ per formula unit, formation energy -1342 kcal/mol

---

Relaxed crystal structure (±3 kJ/mol per atom)

Ca2Al3Si3O13
Space group Pnma (No. 62), 84 atoms in the conventional cell
Cell: a = 15.533 Å, b = 5.693 Å, c = 10.477 Å
Ca ×4 at 0.3716 0.7500 0.0592; neighbours 10 O at 2.31–3.08 Å
Ca ×4 at 0.4552 0.7500 0.3665; neighbours 10 O at 2.18–3.00 Å
Al ×8 at 0.2463 0.4933 0.3060; neighbours 6 O at 1.82–2.00 Å
Al ×4 at 0.1017 0.2500 0.1478; neighbours 4 O at 1.72–1.81 Å
Si ×4 at 0.4141 0.2500 0.2097; neighbours 4 O at 1.59–1.63 Å
Si ×4 at 0.0862 0.7500 0.4137; neighbours 4 O at 1.58–1.65 Å
Si ×4 at 0.1568 0.7500 0.0545; neighbours 4 O at 1.62–1.64 Å
O ×8 at 0.1459 0.5206 0.3965; neighbours 1 Si at 1.61 Å, 1 Al at 1.83 Å, 1 Ca at 2.31 Å
O ×8 at 0.0939 0.5187 0.0565; neighbours 1 Si at 1.64 Å, 1 Al at 1.81 Å, 2 Ca at 2.62–2.65 Å
O ×8 at 0.3568 0.4845 0.2355; neighbours 1 Si at 1.63 Å, 1 Al at 1.87 Å, 2 Ca at 2.40–2.55 Å
O ×4 at 0.2044 0.2500 0.2115; neighbours 3 Al at 1.73–1.82 Å
O ×4 at 0.2171 0.7500 0.1833; neighbours 1 Si at 1.64 Å, 2 Al at 2.00 Å, 1 Ca at 2.73 Å
O ×4 at 0.2813 0.2500 0.4295; neighbours 1 Si at 1.62 Å, 2 Al at 1.97 Å, 1 Ca at 2.74 Å
O ×4 at 0.0018 0.7500 0.3298; neighbours 1 Si at 1.58 Å, 2 Ca at 2.18–2.33 Å
O ×4 at 0.9962 0.2500 0.1991; neighbours 1 Si at 1.59 Å, 1 Al at 1.72 Å, 2 Ca at 3.00 Å
O ×4 at 0.4480 0.2500 0.0628; neighbours 2 Si at 1.63–1.65 Å, 3 Ca at 3.08 Å
O ×4 at 0.2912 0.7500 0.3986; neighbours 2 Al at 1.89 Å, 1 Ca at 2.57 Å
Volume 231.6 Å³ per formula unit, formation energy -6639 kJ/mol